Crystal structures (computed, machine-learned potential, ±0.03 eV/atom)

Na4Al3Si3BrO12
Space group P-43n (No. 218), 46 atoms in the conventional cell
Cell: a = 8.893 Å
Na ×8 at 0.6850 0.6850 0.6850
Al ×6 at 0.2500 0.0000 0.5000
Si ×6 at 0.2500 0.5000 0.0000
Br ×2 at 0.5000 0.5000 0.5000
O ×24 at 0.8501 0.5601 0.1397
Volume 351.6 Å³ per formula unit, formation energy -3.040 eV/atom
Same arrangement of atoms: Ag4Be3P3BrO12, Na4Al3Ge3BrO12, Na4Ga3Si3IO12, Na4Al3Si3ClO12

---

AlNbBr8
Space group Cmcm (No. 63), 40 atoms in the conventional cell
Cell: a = 8.242 Å, b = 17.835 Å, c = 8.455 Å
Nb ×4 at 0.0000 0.8929 0.7500
Al ×4 at 0.0000 0.6856 0.7500
Br ×8 at 0.7827 0.7712 0.7500
Br ×8 at 0.0000 0.8695 0.4643
Br ×8 at 0.7768 0.9775 0.7500
Br ×8 at 0.0000 0.6163 0.9729
Volume 310.7 Å³ per formula unit, formation energy -1.078 eV/atom

---

PrAl3Br12
Space group P3_121 (No. 152), 48 atoms in the conventional cell
Cell: a = 10.253 Å, c = 18.304 Å
Pr ×3 at 0.2733 0.2733 0.5000
Al ×6 at 0.3671 0.6774 0.5596
Al ×3 at 0.1022 0.0000 0.3333
Br ×6 at 0.5021 0.4239 0.3853
Br ×6 at 0.7874 0.7565 0.8970
Br ×6 at 0.1185 0.6987 0.8560
Br ×6 at 0.4657 0.7016 0.7903
Br ×6 at 0.2108 0.7122 0.6323
Br ×6 at 0.8720 0.7991 0.3030
Volume 555.5 Å³ per formula unit, formation energy -1.526 eV/atom
Same arrangement of atoms: SmAl3Br12

---

Rb2TlAlBr6
Space group Fm-3m (No. 225), 40 atoms in the conventional cell
Cell: a = 11.107 Å
Rb ×8 at 0.2500 0.2500 0.2500
Al ×4 at 0.0000 0.0000 0.5000
Tl ×4 at 0.5000 0.5000 0.0000
Br ×24 at 0.2234 0.5000 0.0000
Volume 342.5 Å³ per formula unit, formation energy -1.475 eV/atom
Same arrangement of atoms: Cs2KLaF6, K2AgRhF6, KBa2IO6, Ba2GdWO6

---

AlSBr3
Space group P-3 (No. 147), 10 atoms in the conventional cell
Cell: a = 7.382 Å, c = 6.289 Å
Al ×2 at 0.3333 0.6667 0.3628
S ×2 at 0.3333 0.6667 0.7306
Br ×6 at 0.0793 0.3431 0.2504
Volume 148.5 Å³ per formula unit, formation energy -0.594 eV/atom

---

Al2Sb5Se6Br9
Space group P2/c (No. 13), 176 atoms in the conventional cell
Cell: a = 26.953 Å, b = 9.275 Å, c = 22.795 Å, β = 101.78 °
Al ×4 at 0.3116 0.7736 0.8537
Al ×4 at 0.4352 0.7431 0.5867
Al ×4 at 0.1940 0.7371 0.4603
Al ×4 at 0.0431 0.2348 0.5958
Sb ×2 at 0.5000 0.3002 0.7500
Sb ×4 at 0.4378 0.0428 0.8464
Sb ×4 at 0.4104 0.4338 0.8566
Sb ×4 at 0.3440 0.2308 0.7131
Sb ×4 at 0.2999 0.0748 0.5436
Sb ×4 at 0.3013 0.4753 0.5726
Sb ×4 at 0.1983 0.2381 0.6237
Sb ×2 at 0.0000 0.8083 0.7500
Sb ×4 at 0.0384 0.5435 0.8789
Sb ×4 at 0.0655 0.9295 0.9097
Sb ×4 at 0.1503 0.7209 0.8144
Se ×4 at 0.4945 0.2773 0.8739
Se ×4 at 0.4354 0.0750 0.7296
Se ×4 at 0.3978 0.4660 0.7405
Se ×4 at 0.3586 0.1967 0.8524
Se ×4 at 0.3688 0.2605 0.6046
Se ×4 at 0.2648 0.4384 0.6694
Se ×4 at 0.2597 0.0188 0.6346
Se ×4 at 0.2440 0.2956 0.5037
Se ×4 at 0.9821 0.7753 0.8660
Se ×4 at 0.0636 0.5769 0.7717
Se ×4 at 0.0999 0.9591 0.8105
Se ×4 at 0.1119 0.6878 0.9424
Br ×4 at 0.1846 0.1928 0.7292
Br ×4 at 0.1647 0.7569 0.7092
Br ×4 at 0.3502 0.8396 0.7759
Br ×4 at 0.2825 0.5426 0.8354
Br ×4 at 0.2469 0.9322 0.8566
Br ×4 at 0.3726 0.7914 0.9400
Br ×4 at 0.5011 0.6846 0.6656
Br ×4 at 0.3647 0.7867 0.6271
Br ×4 at 0.4201 0.5566 0.5193
Br ×4 at 0.4522 0.9516 0.5415
Br ×4 at 0.2773 0.7189 0.4551
Br ×4 at 0.1802 0.6169 0.5431
Br ×4 at 0.1405 0.6650 0.3733
Br ×4 at 0.1787 0.9792 0.4752
Br ×4 at 0.0087 0.1715 0.6773
Br ×4 at 0.0892 0.4415 0.6202
Br ×4 at 0.0909 0.0448 0.5748
Br ×4 at 0.9775 0.2790 0.5163
Volume 697.3 Å³ per formula unit, formation energy -0.736 eV/atom